Crystal structure (computed, ±0.03 eV per atom)

### Cu2Er2O5
Space group Pna2_1 (No. 33), 36 atoms in the conventional cell
Cell: a = 10.746 Å, b = 3.457 Å, c = 12.390 Å
Er ×4 at 0.5418 0.7785 0.1730; neighbours 6 O at 2.20–2.27 Å
Er ×4 at 0.7084 0.7779 0.5015; neighbours 6 O at 2.20–2.28 Å
Cu ×4 at 0.7610 0.3430 0.2857; neighbours 4 O at 1.93–1.99 Å
Cu ×4 at 0.4893 0.3394 0.3892; neighbours 4 O at 1.93–1.99 Å
O ×4 at 0.9238 0.7720 0.0281; neighbours 1 Cu at 1.97 Å, 3 Er at 2.20–2.28 Å
O ×4 at 0.9278 0.2229 0.2388; neighbours 2 Cu at 1.93–1.99 Å, 2 Er at 2.27 Å
O ×4 at 0.6247 0.6755 0.3373; neighbours 2 Cu at 1.97 Å, 2 Er at 2.25 Å
O ×4 at 0.8225 0.2811 0.4364; neighbours 2 Cu at 1.93–1.99 Å, 2 Er at 2.26–2.28 Å
O ×4 at 0.8260 0.7766 0.6469; neighbours 1 Cu at 1.97 Å, 3 Er at 2.20–2.27 Å
Volume 115.1 Å³ per formula unit, formation energy -22.98 eV per formula unit